## Crystal structure (computed, machine-learned potential, ±0.03 eV/atom)

### BaMg14ZnO16
Space group Amm2 (No. 38), 64 atoms in the conventional cell
Cell: a = 4.225 Å, b = 12.435 Å, c = 12.403 Å
Ba ×2; neighbours 8 O at 2.26–3.45 Å
Mg ×4; neighbours 6 O at 1.92–2.25 Å
Mg ×4; neighbours 6 O at 2.05–2.30 Å
Mg ×4; neighbours 6 O at 2.11–2.36 Å
Mg ×4; neighbours 6 O at 1.94–2.36 Å
Mg ×4; neighbours 5 O at 1.96–2.20 Å
Mg ×4; neighbours 6 O at 2.11–2.29 Å
Mg ×2; neighbours 6 O at 2.07–2.43 Å
Mg ×2; neighbours 6 O at 2.12–2.23 Å
Zn ×2; neighbours 6 O at 2.12–2.19 Å
O ×4; neighbours 5 Mg at 2.07–2.25 Å, 1 Zn at 2.19 Å
O ×4; neighbours 5 Mg at 1.92–2.43 Å, 1 Ba at 2.40 Å
O ×4; neighbours 5 Mg at 2.11–2.23 Å, 1 Zn at 2.12 Å
O ×4; neighbours 5 Mg at 1.92–2.29 Å, 1 Ba at 2.56 Å
O ×4; neighbours 6 Mg at 2.11–2.36 Å
O ×2; neighbours 6 Mg at 2.14–2.36 Å, 2 Ba at 3.45 Å
O ×2; neighbours 6 Mg at 2.05–2.23 Å
O ×2; neighbours 2 Zn at 2.12 Å, 4 Mg at 2.13–2.17 Å
O ×4; neighbours 6 Mg at 1.96–2.30 Å
O ×2; neighbours 2 Mg at 1.94 Å, 2 Ba at 2.26 Å
Volume 325.8 Å³ per formula unit, formation energy -2.849 eV/atom

* * *

## Crystal structures (±0.05 eV/atom)

### BaMg6ZnO8
Space group Pm (No. 6), 16 atoms in the conventional cell
Cell: a = 4.140 Å, b = 4.140 Å, c = 10.960 Å, β = 90.92 °
Ba ×1 at 0.4832 0.5000 0.9590; neighbours 5 O at 2.47–2.94 Å
Mg ×1 at 0.0044 0.0000 0.4757; neighbours 6 O at 2.07–2.34 Å
Mg ×1 at 0.5041 0.5000 0.4752; neighbours 6 O at 1.97–2.37 Å
Mg ×1 at 0.0116 0.5000 0.6701; neighbours 5 O at 2.00–2.08 Å
Mg ×1 at 0.9956 0.5000 0.2737; neighbours 6 O at 2.07–2.34 Å
Mg ×1 at 0.5128 0.0000 0.6702; neighbours 5 O at 2.00–2.08 Å
Mg ×1 at 0.4957 0.0000 0.2737; neighbours 6 O at 2.07–2.34 Å
Zn ×1 at 0.9887 0.0000 0.1005; neighbours 5 O at 2.04–2.08 Å
O ×1 at 0.0137 0.0000 0.6894; neighbours 5 Mg at 2.08–2.34 Å
O ×1 at 0.9962 0.0000 0.2866; neighbours 1 Zn at 2.04 Å, 5 Mg at 2.07 Å
O ×1 at 0.5130 0.5000 0.6912; neighbours 5 Mg at 2.08–2.37 Å, 1 Ba at 2.94 Å
O ×1 at 0.4965 0.5000 0.2957; neighbours 5 Mg at 1.97–2.08 Å
O ×1 at 0.9873 0.5000 0.0823; neighbours 2 Zn at 2.08 Å, 1 Mg at 2.10 Å, 2 Ba at 2.47 Å
O ×1 at 0.0046 0.5000 0.4873; neighbours 6 Mg at 2.00–2.34 Å
O ×1 at 0.4878 0.0000 0.0823; neighbours 2 Zn at 2.08 Å, 1 Mg at 2.10 Å, 2 Ba at 2.47 Å
O ×1 at 0.5048 0.0000 0.4873; neighbours 6 Mg at 2.00–2.34 Å
Volume 187.8 Å³ per formula unit, formation energy −2.779 eV/atom

---

### BaMgOs2
Space group Fm-3m (No. 225), 16 atoms in the conventional cell
Cell: a = 6.762 Å
Ba ×4 at 0.5000 0.0000 0.5000; neighbours 8 Os at 2.93 Å, 6 Mg at 3.38 Å, 12 Ba at 4.78 Å
Mg ×4 at 0.0000 0.0000 0.5000; neighbours 8 Os at 2.93 Å, 6 Ba at 3.38 Å
Os ×8 at 0.7500 0.2500 0.2500; neighbours 4 Mg at 2.93 Å, 4 Ba at 2.93 Å, 6 Os at 3.38 Å
Volume 77.3 Å³ per formula unit, formation energy 1.348 eV/atom
Same arrangement of atoms: PaTc2Ge, TmPd2Zn, TmPt2In, TmRh2Cd

---

### BaMg2P2
Space group P-3m1 (No. 164), 5 atoms in the conventional cell
Cell: a = 4.343 Å, c = 7.536 Å
Ba ×1 at 0.0000 0.0000 0.5000; neighbours 6 P at 3.26 Å, 6 Mg at 3.79 Å, 6 Ba at 4.34 Å
Mg ×2 at 0.6667 0.3333 0.8767; neighbours 4 P at 2.62 Å, 3 Mg at 3.12 Å, 3 Ba at 3.79 Å
P ×2 at 0.6667 0.3333 0.2242; neighbours 4 Mg at 2.62 Å, 3 Ba at 3.26 Å
Volume 123.1 Å³ per formula unit, formation energy −1.127 eV/atom
Same arrangement of atoms: EuMn2As2